## Crystal structures (computed, from a machine-learned potential, ±5 kJ/mol per atom)

DyFeNi
Space group Imma (No. 74), 12 atoms in the conventional cell
Cell: a = 4.987 Å, b = 5.224 Å, c = 7.288 Å
Dy ×4 at 0.5000 0.7500 0.1225; neighbours 6 Ni at 2.95–3.05 Å, 6 Fe at 2.99–3.04 Å, 4 Dy at 3.11–3.16 Å
Fe ×4 at 0.7500 0.7500 0.7500; neighbours 2 Fe at 2.49 Å, 4 Ni at 2.57 Å, 6 Dy at 2.99–3.04 Å
Ni ×4 at 0.5000 0.0000 0.5000; neighbours 4 Fe at 2.57 Å, 2 Ni at 2.61 Å, 6 Dy at 2.95–3.05 Å
Volume 47.5 Å³ per formula unit, formation energy -66 kJ/mol

---

Dy6Fe16O
Space group Im-3m (No. 229), 46 atoms in the conventional cell
Cell: a = 8.851 Å
Dy ×12 at 0.5000 0.7707 0.5000; neighbours 1 O at 2.40 Å, 12 Fe at 2.87–3.13 Å
Fe ×8 at 0.2500 0.2500 0.7500; neighbours 6 Fe at 2.47 Å, 6 Dy at 3.13 Å
Fe ×24 at 0.6620 0.0000 0.3380; neighbours 8 Fe at 2.47–2.87 Å, 4 Dy at 2.87–3.05 Å
O ×2 at 0.5000 0.5000 0.5000; neighbours 6 Dy at 2.40 Å
Volume 346.6 Å³ per formula unit, formation energy -676 kJ/mol

---

Rb7DyFe6P8O34
Space group P-1 (No. 2), 56 atoms in the conventional cell
Cell: a = 9.200 Å, b = 9.840 Å, c = 9.949 Å, α = 91.82 °, β = 94.36 °, γ = 115.87 °
Rb ×2 at 0.0746 0.2072 0.3428; neighbours 12 O at 2.80–3.69 Å
Rb ×2 at 0.6277 0.9802 0.3733; neighbours 10 O at 2.83–3.61 Å
Rb ×2 at 0.6822 0.4394 0.9024; neighbours 12 O at 2.76–3.69 Å
Rb ×1 at 0.5000 0.0000 0.0000; neighbours 10 O at 2.80–3.66 Å
Dy ×1 at 0.5000 0.5000 0.5000; neighbours 6 O at 2.21–2.28 Å
Fe ×2 at 0.1562 0.1069 0.9676; neighbours 6 O at 1.96–2.11 Å
Fe ×2 at 0.8355 0.0927 0.7520; neighbours 5 O at 1.90–2.03 Å
Fe ×2 at 0.8448 0.4232 0.2772; neighbours 5 O at 1.88–1.99 Å
P ×2 at 0.7898 0.3334 0.5728; neighbours 4 O at 1.52–1.55 Å
P ×2 at 0.1990 0.2679 0.6942; neighbours 4 O at 1.53–1.55 Å
P ×2 at 0.9079 0.2310 0.0364; neighbours 4 O at 1.53–1.55 Å
P ×2 at 0.5587 0.7565 0.7770; neighbours 4 O at 1.53–1.56 Å
O ×2 at 0.3754 0.2165 0.0726; neighbours 1 P at 1.54 Å, 1 Fe at 2.01 Å, 3 Rb at 2.92–3.65 Å
O ×2 at 0.8534 0.3184 0.4361; neighbours 1 P at 1.55 Å, 1 Fe at 1.93 Å, 2 Rb at 2.89–3.07 Å
O ×2 at 0.0194 0.1618 0.6438; neighbours 1 P at 1.55 Å, 1 Fe at 1.95 Å, 2 Rb at 3.09–3.36 Å
O ×2 at 0.1798 0.9155 0.8923; neighbours 1 P at 1.54 Å, 1 Fe at 2.11 Å, 3 Rb at 2.80–3.24 Å
O ×2 at 0.2626 0.1961 0.8035; neighbours 1 P at 1.53 Å, 1 Fe at 2.00 Å, 2 Rb at 2.95–3.58 Å
O ×2 at 0.9330 0.0069 0.8759; neighbours 3 Fe at 1.90–1.98 Å, 1 Rb at 2.95 Å
O ×2 at 0.2157 0.4203 0.7532; neighbours 1 P at 1.53 Å, 1 Fe at 1.88 Å, 1 Rb at 3.55 Å
O ×2 at 0.0865 0.2674 0.0271; neighbours 1 P at 1.53 Å, 1 Fe at 2.03 Å, 2 Rb at 2.76–3.22 Å
O ×2 at 0.6172 0.2664 0.2294; neighbours 1 P at 1.53 Å, 1 Fe at 1.99 Å, 3 Rb at 3.17–3.69 Å
O ×2 at 0.2983 0.2914 0.5735; neighbours 1 P at 1.53 Å, 1 Dy at 2.27 Å, 2 Rb at 2.80–3.08 Å
O ×2 at 0.7135 0.1737 0.6244; neighbours 1 P at 1.54 Å, 1 Fe at 2.03 Å, 2 Rb at 2.83–2.93 Å
O ×2 at 0.6612 0.3915 0.5509; neighbours 1 P at 1.53 Å, 1 Dy at 2.21 Å, 3 Rb at 3.49–3.69 Å
O ×2 at 0.8125 0.2146 0.8968; neighbours 1 P at 1.55 Å, 1 Fe at 1.93 Å, 2 Rb at 2.94–3.01 Å
O ×2 at 0.9041 0.3655 0.1145; neighbours 1 P at 1.53 Å, 1 Fe at 1.89 Å, 3 Rb at 3.14–3.46 Å
O ×2 at 0.5780 0.6243 0.7095; neighbours 1 P at 1.53 Å, 1 Dy at 2.28 Å, 2 Rb at 2.99–3.06 Å
O ×2 at 0.6523 0.9004 0.7012; neighbours 1 P at 1.56 Å, 1 Fe at 1.92 Å, 4 Rb at 3.18–3.66 Å
O ×2 at 0.9248 0.4413 0.6760; neighbours 1 P at 1.52 Å, 1 Fe at 1.96 Å, 2 Rb at 3.28–3.47 Å
Volume 805.9 Å³ per formula unit, formation energy -13336 kJ/mol

---

## Crystal structures (±0.03 eV per atom)

Dy2FeSbO7
Space group Imma (No. 74), 44 atoms in the conventional cell
Cell: a = 7.167 Å, b = 7.281 Å, c = 10.176 Å
Dy ×4 at 0.2500 0.7500 0.2500; neighbours 8 O at 2.19–2.51 Å
Dy ×4 at 0.5000 0.0000 0.0000; neighbours 8 O at 2.23–2.50 Å
Fe ×4 at 0.2500 0.7500 0.7500; neighbours 6 O at 2.01–2.04 Å
Sb ×4 at 0.5000 0.0000 0.5000; neighbours 6 O at 1.96–1.98 Å
O ×4 at 0.0000 0.7500 0.6602; neighbours 2 Fe at 2.01 Å, 2 Dy at 2.44 Å
O ×4 at 0.5000 0.2500 0.5772; neighbours 2 Sb at 1.98 Å, 2 Dy at 2.51 Å
O ×16 at 0.7031 0.0352 0.3742; neighbours 1 Sb at 1.96 Å, 1 Fe at 2.04 Å, 2 Dy at 2.45–2.50 Å
O ×4 at 0.0000 0.7500 0.3729; neighbours 4 Dy at 2.19–2.23 Å
Volume 132.7 Å³ per formula unit, formation energy -30.63 eV per formula unit

Sr2DyFeO6
Space group Fm-3m (No. 225), 40 atoms in the conventional cell
Cell: a = 8.019 Å
Sr ×8 at 0.7500 0.7500 0.7500; neighbours 12 O at 2.84 Å
Dy ×4 at 0.0000 0.0000 0.5000; neighbours 6 O at 2.16 Å
Fe ×4 at 0.0000 0.0000 0.0000; neighbours 6 O at 1.85 Å
O ×24 at 0.7698 0.0000 0.0000; neighbours 1 Fe at 1.85 Å, 1 Dy at 2.16 Å, 4 Sr at 2.84 Å
Volume 128.9 Å³ per formula unit, formation energy -27.07 eV per formula unit
Same arrangement of atoms: Rb2DyAuCl6, Sr2CrInO6, MgPb2MoO6, Sr2CaMoO6